## Polymorphs of YbSi2 (computed, machine-learned potential, ±7 meV/atom)

a) I4_1/amd, 57.0 Å³ per formula unit, energy above the lowest 0 meV/atom; a = 4.111 Å, c = 13.480 Å; origin choice 2
   Yb (0.000, 0.750, 0.625): 12 Si at 3.04–3.12 Å, 8 Yb at 3.95–4.11 Å
   Si (0.500, 0.750, 0.459): 3 Si at 2.27–2.33 Å, 6 Yb at 3.04–3.12 Å

b) P6/mmm, 55.7 Å³ per formula unit, energy above the lowest 36 meV/atom; a = 4.016 Å, c = 3.987 Å
   Yb (0.000, 0.000, 0.000): 12 Si at 3.06 Å, 8 Yb at 3.99–4.02 Å
   Si (0.667, 0.333, 0.500): 3 Si at 2.32 Å, 6 Yb at 3.06 Å

## Polymorphs of Zn (±0.15 kcal/mol)

A) P1, 15.3 Å³ per formula unit, energy above the lowest 1.2 kcal/mol; a = 11.061 Å, b = 11.098 Å, c = 12.541 Å, α = 85.1 °, β = 86.4 °, γ = 88.9 °
   Zn: 8 to 12 Zn at 2.48–3.05 Å
B) P6_3/mmc, 14.8 Å³ per formula unit, energy above the lowest 0.0 kcal/mol; a = 2.656 Å, c = 4.853 Å
   Zn: 12 Zn at 2.66–2.87 Å
C) I4/mmm, 15.2 Å³ per formula unit, energy above the lowest 0.6 kcal/mol; a = 3.404 Å, c = 2.617 Å
   Zn: 10 Zn at 2.62–2.74 Å
D) P1, 15.3 Å³ per formula unit, energy above the lowest 1.1 kcal/mol; a = 11.112 Å, b = 11.310 Å, c = 12.261 Å, α = 95.5 °, β = 94.6 °, γ = 93.3 °
   Zn: 8 to 12 Zn at 2.49–3.05 Å

## Polymorphs of Zn2Al2S5 (±7 meV/atom)

a) R-3m, 171.6 Å³ per formula unit, energy above the lowest 125 meV/atom
   Al: 4 S at 2.15–2.31 Å
   Zn: 6 S at 2.46–2.56 Å
   S: 0 to 6 Zn at 2.46–2.56 Å, 0 to 3 Al at 2.15–2.31 Å
b) P6_3/mmc, 171.8 Å³ per formula unit, energy above the lowest 131 meV/atom
   Al: 4 S at 2.15–2.31 Å
   Zn: 6 S at 2.46–2.57 Å
   S: 0 to 6 Zn at 2.46–2.57 Å, 0 to 3 Al at 2.15–2.31 Å
c) R3m, 171.5 Å³ per formula unit, energy above the lowest 106 meV/atom
   Al: 4 to 6 S at 2.25–2.51 Å
   Zn: 4 S at 2.24–2.45 Å
   S: 0 to 3 Zn at 2.24–2.45 Å, 0 to 3 Al at 2.25–2.51 Å
d) P6_3mc, 171.4 Å³ per formula unit, energy above the lowest 105 meV/atom
   Al: 4 to 6 S at 2.25–2.51 Å
   Zn: 4 S at 2.25–2.45 Å
   S: 0 to 3 Zn at 2.25–2.45 Å, 0 to 3 Al at 2.25–2.51 Å
e) P-3m1, 171.3 Å³ per formula unit, energy above the lowest 126 meV/atom
   Al: 4 S at 2.15–2.31 Å
   Zn: 6 S at 2.46–2.56 Å
   S: 0 to 6 Zn at 2.46–2.56 Å, 0 to 3 Al at 2.15–2.31 Å
f) P2_1, 183.4 Å³ per formula unit, energy above the lowest 0 meV/atom
   Al: 4 S at 2.22–2.27 Å
   Zn: 4 S at 2.29–2.40 Å
   S: 1 to 2 Al at 2.22–2.27 Å, 1 to 3 Zn at 2.29–2.40 Å